# Relaxed crystal structures (calculated, machine-learned potential, ±0.03 eV per atom)

### Mg3ZnO4
Space group Pm-3m (No. 221), 8 atoms in the conventional cell
Cell: a = 4.206 Å
Mg ×3 at 0.0000 0.5000 0.5000; neighbours 6 O at 2.10 Å
Zn ×1 at 0.0000 0.0000 0.0000; neighbours 6 O at 2.10 Å
O ×3 at 0.5000 0.0000 0.0000; neighbours 4 Mg at 2.10 Å, 2 Zn at 2.10 Å
O ×1 at 0.5000 0.5000 0.5000; neighbours 6 Mg at 2.10 Å
Volume 74.4 Å³ per formula unit, formation energy -22.20 eV per formula unit
Same arrangement of atoms: Ba3CaO4, Mg3VO4, BaSr3O4, Mg3NbO4

### MgZn4O5
Space group P3m1 (No. 156), 20 atoms in the conventional cell
Cell: a = 3.248 Å, c = 25.770 Å
Mg ×1 at 0.3333 0.6667 0.2767; neighbours 4 O at 1.96 Å
Mg ×1 at 0.3333 0.6667 0.0775; neighbours 4 O at 1.96–1.97 Å
Zn ×1 at 0.0000 0.0000 0.9769; neighbours 4 O at 1.98 Å
Zn ×1 at 0.0000 0.0000 0.7764; neighbours 4 O at 1.97 Å
Zn ×1 at 0.0000 0.0000 0.5759; neighbours 4 O at 1.97 Å
Zn ×1 at 0.0000 0.0000 0.3753; neighbours 4 O at 1.97 Å
Zn ×1 at 0.0000 0.0000 0.1760; neighbours 4 O at 1.98 Å
Zn ×1 at 0.3333 0.6667 0.8767; neighbours 4 O at 1.97 Å
Zn ×1 at 0.3333 0.6667 0.6762; neighbours 4 O at 1.97 Å
Zn ×1 at 0.3333 0.6667 0.4756; neighbours 4 O at 1.97 Å
O ×1 at 0.0000 0.0000 0.9000; neighbours 4 Zn at 1.97 Å
O ×1 at 0.0000 0.0000 0.6994; neighbours 4 Zn at 1.97 Å
O ×1 at 0.0000 0.0000 0.4989; neighbours 4 Zn at 1.97 Å
O ×1 at 0.0000 0.0000 0.2985; neighbours 3 Mg at 1.96 Å, 1 Zn at 1.98 Å
O ×1 at 0.0000 0.0000 0.0993; neighbours 3 Mg at 1.96 Å, 1 Zn at 1.98 Å
O ×1 at 0.3333 0.6667 0.7997; neighbours 4 Zn at 1.97 Å
O ×1 at 0.3333 0.6667 0.5992; neighbours 4 Zn at 1.97 Å
O ×1 at 0.3333 0.6667 0.3987; neighbours 4 Zn at 1.97 Å
O ×1 at 0.3333 0.6667 0.2001; neighbours 1 Mg at 1.97 Å, 3 Zn at 1.98 Å
O ×1 at 0.3333 0.6667 0.0009; neighbours 1 Mg at 1.97 Å, 3 Zn at 1.98 Å
Volume 117.7 Å³ per formula unit, formation energy -20.62 eV per formula unit
Same arrangement of atoms: Zn4MnS5, Zn4CoO5, Cd4HgSe5